## Crystal structures (calculated, from a machine-learned potential, ±0.05 eV per atom)

### SrRuO3
Space group Cmcm (No. 63), 20 atoms in the conventional cell
Cell: a = 3.171 Å, b = 10.162 Å, c = 7.420 Å
Sr ×4 at 0.0000 0.2505 0.7500; neighbours 9 O at 2.52–3.12 Å
Ru ×4 at 0.0000 0.0000 0.0000; neighbours 6 O at 1.94–2.04 Å
O ×4 at 0.5000 0.4431 0.7500; neighbours 2 Ru at 1.94 Å, 3 Sr at 2.52–3.12 Å
O ×8 at 0.5000 0.1222 0.5457; neighbours 2 Ru at 2.04 Å, 3 Sr at 2.55 Å
Volume 59.8 Å³ per formula unit, formation energy -9.73 eV per formula unit

### Ba4Zn11Ge12
Space group Pm-3n (No. 223), 54 atoms in the conventional cell
Cell: a = 10.735 Å
Ba ×6 at 0.7500 0.5000 0.0000; neighbours 8 Ge at 3.56 Å, 12 Zn at 3.80–4.01 Å, 2 Ba at 5.37 Å
Ba ×2 at 0.5000 0.5000 0.5000; neighbours 8 Zn at 3.35 Å, 12 Ge at 3.58 Å
Zn ×6 at 0.7500 0.0000 0.5000; neighbours 4 Ge at 2.48 Å, 4 Ba at 3.80 Å
Zn ×16 at 0.6800 0.6800 0.6800; neighbours 3 Ge at 2.51 Å, 1 Zn at 2.60 Å, 4 Ba at 3.35–4.01 Å
Ge ×24 at 0.5000 0.6130 0.8139; neighbours 1 Ge at 2.43 Å, 3 Zn at 2.48–2.51 Å, 3 Ba at 3.56–3.58 Å
Volume 618.5 Å³ per formula unit, formation energy -4.36 eV per formula unit

### Tb2Fe17H3
Space group P6_3/mmc (No. 194), 44 atoms in the conventional cell
Cell: a = 8.557 Å, c = 8.267 Å
Tb ×2 at 0.3333 0.6667 0.2500; neighbours 3 H at 2.49 Å, 20 Fe at 2.94–3.22 Å
Tb ×2 at 0.0000 0.0000 0.2500; neighbours 3 H at 2.45 Å, 12 Fe at 3.05–3.13 Å
Fe ×12 at 0.3780 0.0492 0.2500; neighbours 1 H at 1.83 Å, 10 Fe at 2.39–2.72 Å, 2 Tb at 3.05–3.10 Å
Fe ×4 at 0.3333 0.6667 0.6060; neighbours 13 Fe at 2.38–2.72 Å, 1 Tb at 2.94 Å
Fe ×12 at 0.1664 0.3327 0.0171; neighbours 1 H at 1.93 Å, 9 Fe at 2.48–2.68 Å, 2 Tb at 3.13 Å
Fe ×6 at 0.5000 0.0000 0.0000; neighbours 10 Fe at 2.44–2.62 Å, 2 Tb at 3.22 Å
H ×6 at 0.1650 0.3301 0.2500; neighbours 4 Fe at 1.83–1.93 Å, 2 Tb at 2.45–2.49 Å
Volume 262.1 Å³ per formula unit, formation energy -0.71 eV per formula unit
Same arrangement of atoms: Tm2Fe17H3, Ho2Fe17H3, Er2Fe17H3, Y2Fe17H3

### LiNbP4O12
Space group C2/m (No. 12), 72 atoms in the conventional cell
Cell: a = 17.402 Å, b = 12.331 Å, c = 5.359 Å, β = 103.32 °
Li ×4 at 0.4066 0.0000 0.4939; neighbours 2 O at 1.81 Å
Nb ×4 at 0.2500 0.2500 0.0000; neighbours 6 O at 2.10–2.18 Å
P ×8 at 0.5779 0.7866 0.1723; neighbours 4 O at 1.46–1.59 Å
P ×8 at 0.8190 0.1175 0.5399; neighbours 4 O at 1.49–1.58 Å
O ×4 at 0.5000 0.7351 0.0000; neighbours 2 P at 1.59 Å
O ×8 at 0.7978 0.8762 0.2543; neighbours 1 P at 1.49 Å, 1 Nb at 2.11 Å
O ×8 at 0.3643 0.8018 0.9920; neighbours 1 P at 1.49 Å, 1 Nb at 2.10 Å
O ×8 at 0.5601 0.8794 0.3202; neighbours 1 P at 1.46 Å, 1 Li at 1.81 Å
O ×8 at 0.6037 0.3148 0.3569; neighbours 2 P at 1.57–1.59 Å
O ×4 at 0.8523 0.0000 0.6201; neighbours 2 P at 1.58 Å
O ×8 at 0.2444 0.8542 0.3251; neighbours 1 P at 1.49 Å, 1 Nb at 2.18 Å
Volume 279.7 Å³ per formula unit, formation energy -43.34 eV per formula unit